## Lowest-energy products of mixtures of solids, 0 K (calculated, from a machine-learned potential)

2 BBr3 + 3 Sr → 2 B + 3 SrBr2   -17.24 ± 0.2 eV
ScN + Cr: no products of lower energy found
Na2Te + Mo: no products of lower energy found
PbI2 + Hg: no products of lower energy found
Rb2S + RuS2: no products of lower energy found
EuF3 + Ni: no products of lower energy found
Tl2O3 + Fe2O3: no products of lower energy found
CeN + Zn: no products of lower energy found

* * *

## Crystal structures (±0.03 eV/atom)

Pb7BBr3O7
Space group C2/c (No. 15), 144 atoms in the conventional cell
Cell: a = 16.055 Å, b = 8.867 Å, c = 21.098 Å, β = 97.48 °
B ×8 at 0.2827 0.0032 0.2859; neighbours 3 O at 1.38 Å
Pb ×8 at 0.3095 0.0644 0.4241; neighbours 4 O at 2.24–2.65 Å, 3 Br at 3.41–3.44 Å
Pb ×8 at 0.0333 0.6526 0.4465; neighbours 4 O at 2.34–2.40 Å, 3 Br at 3.50–3.62 Å
Pb ×8 at 0.3873 0.4602 0.4855; neighbours 4 O at 2.32–2.53 Å, 4 Br at 3.43–3.73 Å
Pb ×8 at 0.2290 0.6656 0.3536; neighbours 3 O at 2.20–2.50 Å, 3 Br at 3.15–3.58 Å
Pb ×8 at 0.0383 0.7390 0.6149; neighbours 4 O at 2.23–2.82 Å, 2 Br at 3.37–3.42 Å
Pb ×8 at 0.3867 0.3650 0.3163; neighbours 4 O at 2.19–2.72 Å, 3 Br at 3.17–3.75 Å
Pb ×8 at 0.1391 0.2662 0.2837; neighbours 3 O at 2.27–2.89 Å, 3 Br at 2.90–3.37 Å
Br ×8 at 0.1689 0.3589 0.4163; neighbours 8 Pb at 2.90–3.73 Å
Br ×4 at 0.0000 0.5484 0.2500; neighbours 4 Pb at 3.37–3.72 Å
Br ×4 at 0.2500 0.7500 0.5000; neighbours 8 Pb at 3.15–3.62 Å
Br ×8 at 0.0772 0.9613 0.3508; neighbours 7 Pb at 3.17–3.75 Å
O ×8 at 0.4350 0.9548 0.4507; neighbours 4 Pb at 2.24–2.37 Å
O ×8 at 0.0159 0.8469 0.5187; neighbours 4 Pb at 2.23–2.34 Å
O ×8 at 0.3100 0.8958 0.3309; neighbours 1 B at 1.38 Å, 4 Pb at 2.47–2.89 Å
O ×8 at 0.3573 0.5774 0.3754; neighbours 4 Pb at 2.20–2.53 Å
O ×8 at 0.3981 0.2601 0.4109; neighbours 4 Pb at 2.19–2.40 Å
O ×8 at 0.2668 0.1486 0.3035; neighbours 1 B at 1.38 Å, 3 Pb at 2.29–2.71 Å
O ×8 at 0.2723 0.9632 0.2220; neighbours 1 B at 1.38 Å, 3 Pb at 2.27–2.72 Å
Volume 372.3 Å³ per formula unit, formation energy -1.359 eV/atom

Pb10B3Br3O13
Space group Cc (No. 9), 116 atoms in the conventional cell
Cell: a = 16.442 Å, b = 8.892 Å, c = 16.537 Å, β = 114.39 °
B ×4 at 0.3046 0.5760 0.8167; neighbours 3 O at 1.37–1.38 Å
B ×4 at 0.1961 0.0808 0.6946; neighbours 3 O at 1.37–1.39 Å
B ×4 at 0.2484 0.2453 0.9931; neighbours 3 O at 1.36–1.38 Å
Pb ×4 at 0.8952 0.0292 0.0033; neighbours 4 O at 2.26–2.64 Å, 2 Br at 3.37–3.67 Å
Pb ×4 at 0.1093 0.0455 0.5023; neighbours 4 O at 2.25–2.83 Å, 1 Br at 3.35 Å
Pb ×4 at 0.5907 0.7522 0.1662; neighbours 4 O at 2.23–2.81 Å, 3 Br at 3.26–3.72 Å
Pb ×4 at 0.9072 0.2586 0.3322; neighbours 4 O at 2.23–2.78 Å, 3 Br at 3.28–3.67 Å
Pb ×4 at 0.0195 0.3328 0.9305; neighbours 5 O at 2.31–2.80 Å, 1 Br at 3.35 Å
Pb ×4 at 0.9751 0.3597 0.5581; neighbours 5 O at 2.30–3.03 Å, 1 Br at 3.27 Å
Pb ×4 at 0.8386 0.6890 0.2017; neighbours 4 O at 2.22–3.06 Å, 2 Br at 3.35–3.62 Å
Pb ×4 at 0.6527 0.1647 0.2886; neighbours 4 O at 2.19–2.96 Å, 2 Br at 3.40–3.51 Å
Pb ×4 at 0.7205 0.0417 0.1012; neighbours 4 O at 2.20–2.90 Å, 1 Br at 3.27 Å
Pb ×4 at 0.7798 0.5445 0.3983; neighbours 4 O at 2.24–2.89 Å, 1 Br at 3.30 Å
Br ×4 at 0.8829 0.3485 0.1071; neighbours 6 Pb at 3.26–3.67 Å
Br ×4 at 0.1159 0.3594 0.3929; neighbours 6 Pb at 3.27–3.72 Å
Br ×4 at 0.9950 0.9549 0.2430; neighbours 5 Pb at 3.35–3.67 Å
O ×4 at 0.7079 0.5671 0.1757; neighbours 1 B at 1.38 Å, 3 Pb at 2.28–2.83 Å
O ×4 at 0.7938 0.0684 0.3421; neighbours 1 B at 1.38 Å, 3 Pb at 2.28–2.64 Å
O ×4 at 0.5289 0.6386 0.0344; neighbours 4 Pb at 2.23–2.40 Å
O ×4 at 0.9756 0.1559 0.4667; neighbours 4 Pb at 2.23–2.36 Å
O ×4 at 0.5875 0.9444 0.0682; neighbours 4 Pb at 2.20–2.49 Å
O ×4 at 0.9170 0.4689 0.4194; neighbours 4 Pb at 2.24–2.39 Å
O ×4 at 0.3589 0.6746 0.8789; neighbours 1 B at 1.37 Å, 4 Pb at 2.29–3.06 Å
O ×4 at 0.1458 0.1771 0.6285; neighbours 1 B at 1.37 Å, 4 Pb at 2.25–3.03 Å
O ×4 at 0.7617 0.8807 0.2289; neighbours 1 B at 1.38 Å, 3 Pb at 2.28–2.81 Å
O ×4 at 0.7348 0.3676 0.2816; neighbours 1 B at 1.39 Å, 3 Pb at 2.28–2.78 Å
O ×4 at 0.7614 0.8061 0.0745; neighbours 1 B at 1.38 Å, 2 Pb at 2.22–2.30 Å
O ×4 at 0.1691 0.7300 0.4222; neighbours 1 B at 1.36 Å, 2 Pb at 2.19–2.58 Å
O ×4 at 0.8136 0.3405 0.4867; neighbours 1 B at 1.36 Å, 2 Pb at 2.25–2.43 Å
Volume 550.5 Å³ per formula unit, formation energy -1.557 eV/atom

Pr2B12Br2O27
Space group P2_1 (No. 4), 86 atoms in the conventional cell
Cell: a = 8.120 Å, b = 14.068 Å, c = 9.832 Å, β = 90.08 °
Pr ×2 at 0.6152 0.8132 0.4973; neighbours 10 O at 2.15–2.87 Å
Pr ×2 at 0.1230 0.6926 0.9986; neighbours 7 O at 2.09–2.62 Å, 1 Br at 3.18 Å
B ×2 at 0.4582 0.7565 0.2292; neighbours 3 O at 1.36 Å
B ×2 at 0.9599 0.7585 0.7335; neighbours 3 O at 1.35–1.37 Å
B ×2 at 0.7446 0.0497 0.4997; neighbours 3 O at 1.36–1.37 Å
B ×2 at 0.2107 0.4545 0.0080; neighbours 3 O at 1.36 Å
B ×2 at 0.7197 0.8120 0.8655; neighbours 4 O at 1.41–1.52 Å
B ×2 at 0.2251 0.6988 0.3697; neighbours 4 O at 1.41–1.51 Å
B ×2 at 0.7265 0.8105 0.1248; neighbours 4 O at 1.40–1.51 Å
B ×2 at 0.2160 0.6925 0.6290; neighbours 4 O at 1.40–1.53 Å
B ×2 at 0.4647 0.7389 0.7615; neighbours 3 O at 1.36 Å
B ×2 at 0.9569 0.7511 0.2642; neighbours 3 O at 1.35 Å
B ×2 at 0.0066 0.8034 0.4969; neighbours 4 O at 1.43–1.49 Å
B ×2 at 0.5161 0.7013 0.9992; neighbours 4 O at 1.44–1.48 Å
Br ×2 at 0.6319 0.5488 0.3163; neighbours 2 O at 1.64–1.66 Å
Br ×2 at 0.2040 0.9127 0.9729; neighbours 1 Pr at 3.18 Å
O ×2 at 0.3733 0.7575 0.3480; neighbours 2 B at 1.36–1.48 Å, 1 Pr at 2.57 Å
O ×2 at 0.8767 0.7586 0.8535; neighbours 2 B at 1.36–1.48 Å, 1 Pr at 2.62 Å
O ×2 at 0.8960 0.7869 0.3815; neighbours 2 B at 1.35–1.46 Å, 1 Pr at 2.58 Å
O ×2 at 0.4072 0.7039 0.8816; neighbours 2 B at 1.36–1.46 Å, 1 Pr at 2.59 Å
O ×2 at 0.4876 0.9557 0.3733; neighbours 1 Pr at 2.56 Å
O ×2 at 0.8953 0.5294 0.7766; neighbours 1 O at 1.19 Å
O ×2 at 0.3936 0.9379 0.6372; neighbours 1 Br at 1.64 Å, 1 Pr at 2.87 Å
O ×2 at 0.8405 0.4526 0.8002; neighbours 1 O at 1.19 Å
O ×2 at 0.8969 0.7875 0.6129; neighbours 2 B at 1.35–1.47 Å, 1 Pr at 2.58 Å
O ×2 at 0.4015 0.7149 0.1131; neighbours 2 B at 1.36–1.47 Å, 1 Pr at 2.54 Å
O ×2 at 0.7845 0.0929 0.3798; neighbours 2 B at 1.37–1.40 Å
O ×2 at 0.2232 0.4057 0.8874; neighbours 2 B at 1.37–1.40 Å
O ×2 at 0.1447 0.7341 0.4984; neighbours 3 B at 1.49–1.53 Å
O ×2 at 0.6405 0.7781 0.9964; neighbours 3 B at 1.48–1.52 Å
O ×2 at 0.0862 0.8941 0.4939; neighbours 1 B at 1.43 Å
O ×2 at 0.6166 0.6177 0.0103; neighbours 1 B at 1.44 Å
O ×2 at 0.7333 0.1018 0.6176; neighbours 2 B at 1.37–1.41 Å
O ×2 at 0.2539 0.4109 0.1278; neighbours 2 B at 1.37–1.41 Å
O ×2 at 0.3829 0.7331 0.6413; neighbours 2 B at 1.36–1.48 Å, 1 Pr at 2.61 Å
O ×2 at 0.8710 0.7469 0.1449; neighbours 2 B at 1.37–1.49 Å, 1 Pr at 2.62 Å
O ×2 at 0.7122 0.9553 0.5037; neighbours 1 B at 1.36 Å, 1 Pr at 2.15 Å
O ×2 at 0.1542 0.5454 0.0069; neighbours 1 B at 1.36 Å, 1 Pr at 2.09 Å
O ×2 at 0.6122 0.7852 0.7526; neighbours 2 B at 1.37–1.46 Å, 1 Pr at 2.54 Å
O ×2 at 0.1126 0.7150 0.2548; neighbours 2 B at 1.37–1.47 Å, 1 Pr at 2.54 Å
O ×2 at 0.6113 0.7958 0.2376; neighbours 2 B at 1.36–1.47 Å, 1 Pr at 2.57 Å
O ×2 at 0.1172 0.7245 0.7445; neighbours 2 B at 1.37–1.46 Å, 1 Pr at 2.54 Å
O ×2 at 0.3473 0.1214 0.5524; neighbours 1 Br at 1.66 Å, 1 Pr at 2.76 Å
Volume 561.6 Å³ per formula unit, formation energy -2.165 eV/atom

Sr2B5BrO9
Space group Pnn2 (No. 34), 68 atoms in the conventional cell
Cell: a = 11.342 Å, b = 11.478 Å, c = 6.448 Å
Sr ×4 at 0.5507 0.7451 0.1538; neighbours 7 O at 2.51–3.04 Å, 2 Br at 3.00–3.09 Å
Sr ×4 at 0.7621 0.4675 0.3100; neighbours 7 O at 2.53–3.01 Å, 2 Br at 3.00–3.06 Å
B ×4 at 0.2026 0.1870 0.3106; neighbours 4 O at 1.47–1.48 Å
B ×4 at 0.7634 0.0358 0.3497; neighbours 3 O at 1.36–1.38 Å
B ×4 at 0.0032 0.2489 0.1866; neighbours 3 O at 1.36–1.37 Å
B ×4 at 0.6748 0.2255 0.4585; neighbours 4 O at 1.45–1.48 Å
B ×4 at 0.7805 0.2047 0.1272; neighbours 4 O at 1.44–1.52 Å
Br ×2 at 0.5000 0.0000 0.0267; neighbours 4 Sr at 3.06–3.09 Å
Br ×2 at 0.5000 0.5000 0.2901; neighbours 4 Sr at 3.00 Å
O ×4 at 0.7332 0.1128 0.5061; neighbours 2 B at 1.38–1.48 Å, 2 Sr at 2.57–3.04 Å
O ×4 at 0.2341 0.0770 0.4123; neighbours 2 B at 1.36–1.47 Å, 1 Sr at 2.63 Å
O ×4 at 0.0747 0.2078 0.3404; neighbours 2 B at 1.36–1.48 Å, 1 Sr at 2.51 Å
O ×4 at 0.7299 0.3157 0.5883; neighbours 2 B at 1.47 Å, 2 Sr at 2.53–2.65 Å
O ×4 at 0.7256 0.7214 0.4064; neighbours 2 B at 1.44–1.47 Å, 2 Sr at 2.58–3.01 Å
O ×4 at 0.5471 0.2160 0.5012; neighbours 2 B at 1.36–1.48 Å, 1 Sr at 2.54 Å
O ×4 at 0.6811 0.2537 0.2398; neighbours 2 B at 1.45 Å, 2 Sr at 2.66–2.69 Å
O ×4 at 0.7881 0.0759 0.1569; neighbours 2 B at 1.36–1.49 Å, 1 Sr at 2.62 Å
O ×4 at 0.8858 0.2613 0.2324; neighbours 2 B at 1.37–1.52 Å, 2 Sr at 2.80–2.82 Å
Volume 209.9 Å³ per formula unit, formation energy -2.959 eV/atom